Polymorphs of Ag2MgGe2O6 (calculated, from a machine-learned potential, ±1.7 kcal/mol)

A) P2/m, 118.3 Å³ per formula unit, relative energy 56.4 kcal/mol
   Mg: 4 O at 2.06 Å
   Ag: 5 O at 2.13–2.46 Å, 1 Ag at 2.70 Å
   Ge: 6 O at 1.82–2.01 Å, 2 Ge at 2.85 Å
   O: 2 Ge at 1.82–2.01 Å, 1 to 2 Ag at 2.13–2.46 Å, 0 to 2 Mg at 2.06 Å
B) Pmm2, 123.4 Å³ per formula unit, relative energy 57.9 kcal/mol
   Mg: 5 O at 1.95–2.05 Å
   Ag: 4 to 6 O at 2.24–2.61 Å
   Ge: 6 O at 1.80–2.05 Å, 2 Ge at 2.85 Å
   O: 2 Ge at 1.80–2.05 Å, 1 to 2 Ag at 2.24–2.61 Å, 0 to 2 Mg at 1.95–2.05 Å
C) Cm, 144.3 Å³ per formula unit, relative energy 0.0 kcal/mol
   Mg: 5 O at 2.01–2.09 Å
   Ag: 2 to 3 O at 2.08–2.75 Å
   Ge: 4 to 6 O at 1.74–1.98 Å
   O: 1 to 2 Ge at 1.74–1.98 Å, 0 to 2 Mg at 2.01–2.09 Å, 0 to 1 Ag at 2.08–2.75 Å

* * *

Crystal structures (±5 kJ/mol per atom)

Ag3Ge
Space group Pm-3m (No. 221), 4 atoms in the conventional cell
Cell: a = 4.067 Å
Ag ×3 at 0.0000 0.5000 0.0000
Ge ×1 at 0.5000 0.5000 0.5000
Volume 67.3 Å³ per formula unit, formation energy 47 kJ/mol
Same arrangement of atoms: Hg3Bi, Rb3Lu, CePr3, RbYb3

AgGe3
Space group I4/mmm (No. 139), 8 atoms in the conventional cell
Cell: a = 4.254 Å, c = 8.087 Å
Ag ×2 at 0.5000 0.5000 0.5000
Ge ×4 at 0.5000 0.0000 0.7500
Ge ×2 at 0.0000 0.0000 0.5000
Volume 73.2 Å³ per formula unit, formation energy 148 kJ/mol
Same arrangement of atoms: Co3I

Ag3Ge
Space group P-6m2 (No. 187), 4 atoms in the conventional cell
Cell: a = 2.911 Å, c = 9.265 Å
Ag ×1 at 0.6667 0.3333 0.5000
Ag ×2 at 0.0000 0.0000 0.2490
Ge ×1 at 0.6667 0.3333 0.0000
Volume 68.0 Å³ per formula unit, formation energy 45 kJ/mol

Ag3Ge
Space group Fm-3m (No. 225), 16 atoms in the conventional cell
Cell: a = 6.474 Å
Ag ×8 at 0.7500 0.7500 0.2500
Ag ×4 at 0.5000 0.0000 0.0000
Ge ×4 at 0.0000 0.0000 0.0000
Volume 67.8 Å³ per formula unit, formation energy 53 kJ/mol
Same arrangement of atoms: Fe3Ni, Ti3Ge, Y3Sn, Re3Sb

Ag2HgGeS4
Space group Pc (No. 7), 16 atoms in the conventional cell
Cell: a = 6.599 Å, b = 6.858 Å, c = 10.332 Å, β = 129.32 °
Ag ×2 at 0.7796 0.6831 0.7583
Ag ×2 at 0.5502 0.1519 0.5012
Hg ×2 at 0.2724 0.6910 0.2419
Ge ×2 at 0.0411 0.8168 0.5000
S ×2 at 0.1593 0.1183 0.4965
S ×2 at 0.3752 0.6674 0.7302
S ×2 at 0.9196 0.6687 0.2695
S ×2 at 0.7086 0.8140 0.5025
Volume 180.9 Å³ per formula unit, formation energy -243 kJ/mol

HoAgGe
Space group P-62m (No. 189), 9 atoms in the conventional cell
Cell: a = 7.321 Å, c = 3.959 Å
Ho ×3 at 0.0000 0.6112 0.0000
Ag ×2 at 0.6667 0.3333 0.5000
Ag ×1 at 0.0000 0.0000 0.0000
Ge ×3 at 0.7286 0.7286 0.5000
Volume 61.3 Å³ per formula unit, formation energy -130 kJ/mol
Same arrangement of atoms: TmPdZn

* * *

### Rb2Ag2GeS4
Space group C2/c (No. 15), 36 atoms in the conventional cell
Cell: a = 7.425 Å, b = 21.943 Å, c = 6.289 Å, β = 116.01 °
Rb ×4 at 0.0000 0.8085 0.7500
Rb ×4 at 0.5000 0.5607 0.7500
Ag ×4 at 0.0000 0.6855 0.2500
Ag ×4 at 0.0000 0.5325 0.2500
Ge ×4 at 0.5000 0.8767 0.2500
S ×8 at 0.7031 0.8186 0.1626
S ×8 at 0.2066 0.5660 0.0505
Volume 230.2 Å³ per formula unit, formation energy −707 kJ/mol

---

### Ag2ZnGeS4
Space group I-4 (No. 82), 16 atoms in the conventional cell
Cell: a = 5.717 Å, c = 10.376 Å
Zn ×2 at 0.0000 0.5000 0.7500
Ag ×2 at 0.5000 0.5000 0.5000
Ag ×2 at 0.5000 0.0000 0.7500
Ge ×2 at 0.0000 0.0000 0.5000
S ×8 at 0.7386 0.7106 0.8780
Volume 169.5 Å³ per formula unit, formation energy −397 kJ/mol
Same arrangement of atoms: Ag2AlInSe4

---

### SmAgGe
Space group P-62m (No. 189), 9 atoms in the conventional cell
Cell: a = 7.173 Å, c = 4.252 Å
Sm ×3 at 0.5838 0.0000 0.0000
Ag ×3 at 0.2479 0.0000 0.5000
Ge ×2 at 0.3333 0.6667 0.5000
Ge ×1 at 0.0000 0.0000 0.0000
Volume 63.2 Å³ per formula unit, formation energy −203 kJ/mol
Same arrangement of atoms: UPdIn, MgNdIn, HfOsP, LiPrGe

---

### Sm2AgGe6
Space group Cm (No. 8), 18 atoms in the conventional cell
Cell: a = 21.717 Å, b = 4.000 Å, c = 4.330 Å, β = 90.34 °
Sm ×2 at 0.2794 0.5000 0.5267
Sm ×2 at 0.1181 0.0000 0.5260
Ag ×2 at 0.0575 0.5000 0.0540
Ge ×2 at 0.4924 0.0000 0.5208
Ge ×2 at 0.3801 0.0000 0.4097
Ge ×2 at 0.4884 0.5000 0.8872
Ge ×2 at 0.3791 0.5000 0.0299
Ge ×2 at 0.1710 0.5000 0.0192
Ge ×2 at 0.2411 0.0000 0.0265
Volume 188.1 Å³ per formula unit, formation energy −356 kJ/mol

---

### Sm3Ag4Ge4
Space group Immm (No. 71), 22 atoms in the conventional cell
Cell: a = 4.351 Å, b = 7.075 Å, c = 14.483 Å
Sm ×4 at 0.0000 0.0000 0.3722
Sm ×2 at 0.5000 0.0000 0.0000
Ag ×8 at 0.5000 0.3048 0.3314
Ge ×4 at 0.5000 0.0000 0.2168
Ge ×4 at 0.5000 0.1815 0.5000
Volume 222.9 Å³ per formula unit, formation energy −641 kJ/mol

---

### SrAgGe
Space group Cm (No. 8), 30 atoms in the conventional cell
Cell: a = 11.476 Å, b = 4.580 Å, c = 15.024 Å, β = 107.17 °
Sr ×2 at 0.2007 0.0000 0.8038
Sr ×2 at 0.7974 0.0000 0.1975
Sr ×2 at 0.0953 0.5000 0.4048
Sr ×2 at 0.9034 0.5000 0.5936
Sr ×2 at 0.5031 0.5000 0.0003
Ag ×2 at 0.8917 0.0000 0.4260
Ag ×2 at 0.1079 0.0000 0.5738
Ag ×2 at 0.9908 0.5000 0.8259
Ag ×2 at 1.0000 0.5000 0.1695
Ag ×2 at 0.2091 0.5000 0.9722
Ge ×2 at 0.8019 0.5000 0.0289
Ge ×2 at 0.9063 0.0000 0.7559
Ge ×2 at 0.0963 0.0000 0.2409
Ge ×2 at 0.2037 0.5000 0.6436
Ge ×2 at 0.7927 0.5000 0.3632
Volume 75.4 Å³ per formula unit, formation energy −118 kJ/mol

---

### TbAgGe
Space group P-62m (No. 189), 9 atoms in the conventional cell
Cell: a = 7.339 Å, c = 4.013 Å
Tb ×3 at 0.0000 0.6092 0.5000
Ag ×2 at 0.6667 0.3333 0.0000
Ag ×1 at 0.0000 0.0000 0.5000
Ge ×3 at 0.7298 0.7298 0.0000
Volume 62.4 Å³ per formula unit, formation energy −127 kJ/mol

---

### Ag8GeTe6
Space group P1 (No. 1), 15 atoms in the conventional cell
Cell: a = 7.986 Å, b = 8.079 Å, c = 8.103 Å, α = 119.13 °, β = 119.41 °, γ = 90.57 °
Ag ×1 at 0.1760 0.7315 0.0235
Ag ×1 at 0.8668 0.3884 0.0897
Ag ×1 at 0.1154 0.5518 0.5748
Ag ×1 at 0.7886 0.7534 0.5651
Ag ×1 at 0.4235 0.5246 0.4698
Ag ×1 at 0.2062 0.0014 0.8282
Ag ×1 at 0.5885 0.9700 0.7939
Ag ×1 at 0.7667 0.7056 0.9530
Ge ×1 at 0.7247 0.1865 0.4647
Te ×1 at 0.0039 0.0321 0.0390
Te ×1 at 0.1101 0.3291 0.7391
Te ×1 at 0.5397 0.2976 0.6651
Te ×1 at 0.5953 0.8074 0.2077
Te ×1 at 0.5919 0.3227 0.2114
Te ×1 at 0.1857 0.7629 0.4231
Volume 375.9 Å³ per formula unit, formation energy −141 kJ/mol

* * *

Crystal structures (±0.05 eV/atom)

Ag2BaGeS4
Space group I-42m (No. 121), 16 atoms in the conventional cell
Cell: a = 6.800 Å, c = 7.965 Å
Ba ×2 at 0.0000 0.0000 0.5000; neighbours 8 S at 3.23–3.29 Å
Ag ×4 at 0.5000 0.0000 0.2500; neighbours 4 S at 2.58 Å
Ge ×2 at 0.5000 0.5000 0.5000; neighbours 4 S at 2.21 Å
S ×8 at 0.1896 0.8104 0.8441; neighbours 1 Ge at 2.21 Å, 2 Ag at 2.58 Å, 2 Ba at 3.23–3.29 Å
Volume 184.2 Å³ per formula unit, formation energy -0.951 eV/atom
Same arrangement of atoms: Li2PbGeS4, Li2EuGeS4, SrCu2GeS4

---

WCl2
Space group Cmce (No. 64), 72 atoms in the conventional cell
Cell: a = 13.952 Å, b = 11.230 Å, c = 11.248 Å
W ×8 at 0.6322 0.5000 0.0000; neighbours 5 Cl at 2.38–2.49 Å, 4 W at 2.61 Å
W ×8 at 0.0000 0.4348 0.3499; neighbours 5 Cl at 2.48 Å, 4 W at 2.60 Å
W ×8 at 0.0000 0.1503 0.0651; neighbours 5 Cl at 2.48 Å, 4 W at 2.60 Å
Cl ×8 at 0.8028 0.5000 0.0000; neighbours 1 W at 2.38 Å
Cl ×16 at 0.6254 0.5817 0.2058; neighbours 3 W at 2.48 Å
Cl ×8 at 0.0000 0.3584 0.1419; neighbours 2 W at 2.49 Å
Cl ×16 at 0.8744 0.7938 0.0815; neighbours 3 W at 2.48 Å
Volume 73.4 Å³ per formula unit, formation energy -0.842 eV/atom

---

CuBiO4
Space group Pbcm (No. 57), 24 atoms in the conventional cell
Cell: a = 3.406 Å, b = 12.887 Å, c = 6.299 Å
Cu ×4 at 0.0635 0.3739 0.7500; neighbours 6 O at 1.85–2.36 Å
Bi ×4 at 0.5889 0.3732 0.2500; neighbours 6 O at 2.04–2.17 Å
O ×8 at 0.9185 0.8732 0.4570; neighbours 1 Cu at 1.85 Å, 2 Bi at 2.12–2.17 Å
O ×4 at 0.4731 0.0307 0.2500; neighbours 2 Cu at 1.86–2.36 Å, 1 Bi at 2.04 Å
O ×4 at 0.6180 0.2151 0.2500; neighbours 2 Cu at 1.90–2.21 Å, 1 Bi at 2.04 Å
Volume 69.1 Å³ per formula unit, formation energy -0.574 eV/atom

---

Mn3Sb2
Space group P-6m2 (No. 187), 5 atoms in the conventional cell
Cell: a = 4.403 Å, c = 5.565 Å
Mn ×2 at 0.3333 0.6667 0.7491; neighbours 5 Mn at 2.77–2.90 Å, 6 Sb at 2.90 Å
Mn ×1 at 0.0000 0.0000 0.0000; neighbours 5 Sb at 2.54–2.78 Å, 6 Mn at 2.90 Å
Sb ×1 at 0.0000 0.0000 0.5000; neighbours 8 Mn at 2.78–2.90 Å
Sb ×1 at 0.6667 0.3333 0.0000; neighbours 9 Mn at 2.54–2.90 Å
Volume 93.4 Å³ per formula unit, formation energy -0.054 eV/atom

* * *

Polymorphs of CaAgGe (±7 meV/atom)

a) Pnma, 63.4 Å³ per formula unit, energy above the lowest 0 meV/atom; a = 21.363 Å, b = 4.545 Å, c = 7.833 Å
   Ca: 6 Ag at 3.09–3.33 Å, 6 Ge at 3.08–3.33 Å, 4 Ca at 3.60–4.12 Å
   Ag: 3 to 4 Ge at 2.61–2.94 Å, 0 to 1 Ag at 3.02 Å, 6 Ca at 3.09–3.33 Å
   Ge: 3 to 4 Ag at 2.61–2.94 Å, 0 to 1 Ge at 2.71 Å, 6 Ca at 3.08–3.33 Å

b) C2/m, 64.3 Å³ per formula unit, energy above the lowest 61 meV/atom; a = 10.541 Å, b = 4.499 Å, c = 7.266 Å, β = 131.8 °
   Ca: 6 Ge at 3.11–3.47 Å, 6 Ag at 3.16–3.32 Å, 4 Ca at 3.68–3.87 Å
   Ag: 3 Ge at 2.63–2.80 Å, 1 Ag at 2.88 Å, 6 Ca at 3.16–3.32 Å
   Ge: 1 Ge at 2.54 Å, 3 Ag at 2.63–2.80 Å, 6 Ca at 3.11–3.47 Å

* * *

Polymorphs of Li2AgGe (±0.6 kcal/mol)

1) F-43m, 59.5 Å³ per formula unit, relative energy 0.0 kcal/mol; a = 6.198 Å
   Li (0.250, 0.250, 0.250): 4 Ge at 2.68 Å, 4 Li at 2.68 Å, 6 Ag at 3.10 Å
   Li (0.500, 0.500, 0.000): 4 Ag at 2.68 Å, 4 Li at 2.68 Å, 6 Ge at 3.10 Å
   Ag (0.750, 0.250, 0.250): 4 Ge at 2.68 Å, 10 Li at 2.68–3.10 Å
   Ge (0.000, 0.500, 0.000): 10 Li at 2.68–3.10 Å, 4 Ag at 2.68 Å
2) Fm-3m, 58.7 Å³ per formula unit, relative energy 8.7 kcal/mol; a = 6.171 Å
   Li (0.250, 0.250, 0.250): 4 Ge at 2.67 Å, 4 Ag at 2.67 Å, 6 Li at 3.09 Å
   Ag (0.000, 0.000, 0.000): 8 Li at 2.67 Å, 6 Ge at 3.09 Å
   Ge (0.500, 0.500, 0.500): 8 Li at 2.67 Å, 6 Ag at 3.09 Å